# Crystal structures (computed, ±0.05 eV/atom)

NaTl2Sb
Space group Fm-3m (No. 225), 16 atoms in the conventional cell
Cell: a = 7.645 Å
Na ×4 at 0.0000 0.0000 0.5000
Tl ×8 at 0.2500 0.7500 0.7500
Sb ×4 at 0.5000 0.0000 0.5000
Volume 111.7 Å³ per formula unit, formation energy -0.121 eV/atom

CaNi2O4
Space group P2_1/c (No. 14), 28 atoms in the conventional cell
Cell: a = 2.996 Å, b = 10.281 Å, c = 8.831 Å, β = 92.06 °
Ca ×4 at 0.2418 0.3388 0.2429
Ni ×4 at 0.7321 0.1005 0.4184
Ni ×4 at 0.2339 0.3887 0.5611
O ×4 at 0.7576 0.0724 0.9178
O ×4 at 0.7736 0.7154 0.0229
O ×4 at 0.7472 0.0246 0.6132
O ×4 at 0.2795 0.8418 0.7899
Volume 68.0 Å³ per formula unit, formation energy -1.708 eV/atom

LiSm4Mn2Ti2O12
Space group P1 (No. 1), 21 atoms in the conventional cell
Cell: a = 5.399 Å, b = 5.956 Å, c = 7.740 Å, α = 89.28 °, β = 89.65 °, γ = 88.66 °
Li ×1 at 0.8603 0.7632 0.1459
Sm ×1 at 0.0404 0.1047 0.2831
Sm ×1 at 0.4471 0.5801 0.2545
Sm ×1 at 0.9838 0.9182 0.7466
Sm ×1 at 0.5188 0.4254 0.7370
Ti ×1 at 0.5107 0.9980 0.5031
Ti ×1 at 0.9915 0.4561 0.9809
Mn ×1 at 0.9918 0.5110 0.5008
Mn ×1 at 0.4832 0.9998 0.0002
O ×1 at 0.8812 0.4709 0.2318
O ×1 at 0.6368 0.9486 0.2573
O ×1 at 0.1164 0.5393 0.7629
O ×1 at 0.3856 0.0475 0.7414
O ×1 at 0.8154 0.1843 0.5516
O ×1 at 0.7098 0.6738 0.9435
O ×1 at 0.1989 0.8168 0.4533
O ×1 at 0.2916 0.3179 0.0597
O ×1 at 0.1722 0.8089 0.0720
O ×1 at 0.3259 0.3095 0.4455
O ×1 at 0.8183 0.2062 0.9299
O ×1 at 0.6827 0.7011 0.5654
Volume 248.8 Å³ per formula unit, formation energy -3.167 eV/atom

* * *

# Crystal structures (±1.2 kcal/mol per atom)

AgC
Space group F-43m (No. 216), 8 atoms in the conventional cell
Cell: a = 4.893 Å
Ag ×4 at 0.5000 0.5000 0.0000
C ×4 at 0.2500 0.7500 0.7500
Volume 29.3 Å³ per formula unit, formation energy 113 kcal/mol
Same arrangement of atoms: PdC, ZrC, IrC, MoP

---

Tl2Ba2Zn3Sn4O12
Space group I4/mmm (No. 139), 46 atoms in the conventional cell
Cell: a = 3.849 Å, c = 50.437 Å
Ba ×4 at 0.5000 0.5000 0.6718
Tl ×4 at 0.0000 0.0000 0.7279
Zn ×4 at 0.5000 0.5000 0.5745
Zn ×2 at 0.0000 0.0000 0.0000
Sn ×4 at 0.0000 0.0000 0.5419
Sn ×4 at 0.5000 0.5000 0.8790
O ×8 at 0.5000 0.0000 0.8645
O ×8 at 0.0000 0.5000 0.5635
O ×4 at 0.5000 0.5000 0.7320
O ×4 at 0.5000 0.5000 0.8113
Volume 373.5 Å³ per formula unit, formation energy -757 kcal/mol

---

LuPd2Sn
Space group Fm-3m (No. 225), 16 atoms in the conventional cell
Cell: a = 6.605 Å
Lu ×4 at 0.5000 0.5000 0.5000
Sn ×4 at 0.5000 0.0000 0.5000
Pd ×8 at 0.7500 0.2500 0.2500
Volume 72.0 Å³ per formula unit, formation energy -91 kcal/mol
Same arrangement of atoms: TmLuRu2, SmHoIr2

---

Rb2CoPbN6O12
Space group Fmmm (No. 69), 88 atoms in the conventional cell
Cell: a = 10.331 Å, b = 10.359 Å, c = 10.721 Å
Rb ×8 at 0.7500 0.7500 0.7500
Co ×4 at 0.5000 0.0000 0.5000
Pb ×4 at 0.0000 0.0000 0.5000
N ×8 at 0.5000 0.6888 0.0000
N ×8 at 0.1886 0.0000 0.0000
N ×8 at 0.0000 0.0000 0.7969
O ×16 at 0.5000 0.1026 0.7642
O ×16 at 0.7508 0.0000 0.5993
O ×16 at 0.3969 0.2489 0.0000
Volume 286.8 Å³ per formula unit, formation energy -349 kcal/mol

---

Rb3TbCl6
Space group C2/c (No. 15), 80 atoms in the conventional cell
Cell: a = 25.506 Å, b = 7.858 Å, c = 12.662 Å, β = 99.37 °
Rb ×8 at 0.5521 0.7433 0.9370
Rb ×8 at 0.6541 0.8173 0.6456
Rb ×8 at 0.8380 0.8159 0.6971
Tb ×4 at 0.5000 0.2961 0.7500
Tb ×4 at 0.7500 0.7500 0.0000
Cl ×8 at 0.6697 0.9532 0.9216
Cl ×8 at 0.9381 0.5701 0.8225
Cl ×8 at 0.8244 0.9656 0.9660
Cl ×8 at 0.9379 0.9507 0.2949
Cl ×8 at 0.9432 0.7882 0.5584
Cl ×8 at 0.7502 0.6119 0.8079
Volume 313.0 Å³ per formula unit, formation energy -569 kcal/mol

---

ZnMnP2O7
Space group P-1 (No. 2), 22 atoms in the conventional cell
Cell: a = 5.327 Å, b = 6.480 Å, c = 7.404 Å, α = 80.37 °, β = 84.64 °, γ = 72.69 °
Mn ×2 at 0.2991 0.1567 0.1589
Zn ×2 at 0.3194 0.6522 0.6477
P ×2 at 0.2134 0.6851 0.0865
P ×2 at 0.2195 0.1887 0.6059
O ×2 at 0.0978 0.6856 0.9058
O ×2 at 0.3647 0.8520 0.0717
O ×2 at 0.3679 0.4598 0.1729
O ×2 at 0.6141 0.6526 0.4234
O ×2 at 0.0534 0.2135 0.4442
O ×2 at 0.0396 0.2436 0.7837
O ×2 at 0.6195 0.0462 0.3368
Volume 120.2 Å³ per formula unit, formation energy -618 kcal/mol